Rb2GInCl6 (Fm-3m), G = Li, Na and K (computed, from a machine-learned potential, ±0.03 eV per atom)

Rb2LiInCl6: a 10.029 Å; G–Cl distance 2.52 Å; formation energy from the elements -19.37 eV per formula unit. Rb2NaInCl6: a 10.310 Å; G–Cl distance 2.67 Å; formation energy from the elements -19.36 eV per formula unit. Rb2KInCl6: a 10.743 Å; G–Cl distance 2.89 Å; formation energy from the elements -19.28 eV per formula unit.


RbInQ3 (Fm-3m), Q = F, Cl, Br and I (±0.03 eV/atom)

compound,a (Å),volume per formula unit (Å³),Q–In distance (Å),formation energy (eV/atom)
RbInF3,9.211,97.7,2.06,-2.644
RbInCl3,10.842,159.3,2.49,-1.642
RbInBr3,11.334,182.0,2.65,-1.326
RbInI3,12.059,219.2,2.90,-0.980


Rb2AInX6 (Fm-3m), formation energy in eV per formula unit (±0.03 eV per atom)

A \ X  F       Cl      Br
Cu     -26.03  -16.36  -13.00
Ag     -25.85  -16.31  -13.06
Au                     -11.47


Rb3InO3 polymorphs (±1.1 kcal/mol)

a) P2_1/c, 152.0 Å³ per formula unit, energy above the lowest 0.0 kcal/mol; a = 7.683 Å, b = 7.042 Å, c = 11.263 Å, β = 94.0 °
   Rb (0.139, 0.824, 0.574): 5 O at 2.75–3.57 Å
   Rb (0.555, 0.125, 0.655): 7 O at 2.81–3.72 Å
   Rb (0.132, 0.306, 0.693): 5 O at 2.68–3.10 Å
   In (0.661, 0.587, 0.568): 4 O at 2.02–2.13 Å
   O (0.753, 0.853, 0.540): 1 In at 2.03 Å, 6 Rb at 2.77–3.11 Å
   O (0.394, 0.547, 0.599): 2 In at 2.12 Å, 5 Rb at 2.76–3.72 Å
   O (0.804, 0.437, 0.692): 1 In at 2.02 Å, 6 Rb at 2.68–3.60 Å

b) P2_1/c, 153.4 Å³ per formula unit, energy above the lowest 3.1 kcal/mol; a = 6.989 Å, b = 6.827 Å, c = 14.551 Å, β = 117.9 °
   Rb (0.211, 0.538, 0.399): 5 O at 2.79–3.08 Å
   Rb (0.742, 0.966, 0.619): 6 O at 2.77–3.59 Å
   Rb (0.389, 0.581, 0.687): 5 O at 2.64–3.32 Å
   In (0.168, 0.131, 0.585): 4 O at 2.03–2.12 Å
   O (0.419, 0.258, 0.573): 1 In at 2.03 Å, 6 Rb at 2.79–3.32 Å
   O (0.143, 0.832, 0.541): 2 In at 2.11 Å, 4 Rb at 2.64–3.59 Å
   O (0.837, 0.705, 0.781): 1 In at 2.03 Å, 6 Rb at 2.77–3.16 Å

c) C2/m, 151.2 Å³ per formula unit, energy above the lowest 1.3 kcal/mol; a = 7.594 Å, b = 11.759 Å, c = 6.901 Å, β = 101.1 °
   Rb (0.632, 0.000, 0.853): 5 O at 2.64–3.05 Å
   Rb (0.500, 0.693, 0.000): 6 O at 2.76–3.22 Å
   Rb (0.500, 0.241, 0.500): 6 O at 2.85–3.37 Å
   In (0.821, 0.000, 0.353): 4 O at 2.03–2.12 Å
   O (0.903, 0.000, 0.664): 2 In at 2.12 Å, 5 Rb at 2.64–3.37 Å
   O (0.696, 0.142, 0.230): 1 In at 2.03 Å, 6 Rb at 2.76–3.10 Å